# Crystal structures (computed, from a machine-learned potential, ±1.2 kcal/mol per atom)

CsMg14YO16
Space group Pm (No. 6), 32 atoms in the conventional cell
Cell: a = 4.169 Å, b = 8.347 Å, c = 11.898 Å, β = 90.10 °
Cs ×1 at 0.0023 0.0000 0.5500; neighbours 5 O at 2.80–3.41 Å
Y ×1 at 0.9995 0.5000 0.0349; neighbours 6 O at 2.10–2.37 Å
Mg ×1 at 0.9995 0.0000 0.0293; neighbours 6 O at 1.98–2.30 Å
Mg ×1 at 0.0014 0.5000 0.4003; neighbours 5 O at 1.95–2.18 Å
Mg ×2 at 0.4995 0.7646 0.0298; neighbours 6 O at 1.97–2.25 Å
Mg ×2 at 0.5014 0.7583 0.3931; neighbours 5 O at 2.02–2.20 Å
Mg ×1 at 0.5005 0.5000 0.2319; neighbours 6 O at 1.98–2.57 Å
Mg ×1 at 0.5005 0.0000 0.2247; neighbours 6 O at 2.00–2.43 Å
Mg ×1 at 0.4985 0.5000 0.8371; neighbours 5 O at 2.08–2.13 Å
Mg ×1 at 0.4986 0.0000 0.8485; neighbours 5 O at 2.04–2.09 Å
Mg ×2 at 0.0005 0.7675 0.2319; neighbours 6 O at 1.99–2.53 Å
Mg ×2 at 0.9986 0.7559 0.8442; neighbours 5 O at 2.04–2.14 Å
O ×1 at 0.0004 0.5000 0.2169; neighbours 5 Mg at 2.09–2.24 Å, 1 Y at 2.17 Å
O ×1 at 0.0003 0.0000 0.1958; neighbours 5 Mg at 1.98–2.11 Å
O ×1 at 0.9985 0.5000 0.8359; neighbours 4 Mg at 2.08–2.14 Å, 1 Y at 2.37 Å
O ×1 at 0.9985 0.0000 0.8363; neighbours 5 Mg at 2.04–2.30 Å, 1 Cs at 3.41 Å
O ×2 at 0.5004 0.7478 0.2081; neighbours 6 Mg at 2.09–2.20 Å
O ×2 at 0.4986 0.7512 0.8409; neighbours 5 Mg at 2.08–2.25 Å
O ×1 at 0.4994 0.5000 0.0161; neighbours 2 Y at 2.10 Å, 4 Mg at 2.13–2.57 Å
O ×1 at 0.4995 0.0000 0.0202; neighbours 6 Mg at 1.97–2.43 Å
O ×1 at 0.5014 0.5000 0.3980; neighbours 5 Mg at 1.98–2.16 Å
O ×1 at 0.5015 0.0000 0.3928; neighbours 3 Mg at 2.00–2.02 Å, 2 Cs at 2.80 Å
O ×2 at 0.9994 0.7605 0.0193; neighbours 5 Mg at 2.00–2.53 Å, 1 Y at 2.18 Å
O ×2 at 0.0014 0.7339 0.3985; neighbours 4 Mg at 1.95–2.10 Å, 1 Cs at 2.86 Å
Volume 414.1 Å³ per formula unit, formation energy -2132 kcal/mol

ScZn6
Space group Immm (No. 71), 168 atoms in the conventional cell
Cell: a = 13.727 Å, b = 13.731 Å, c = 13.941 Å
Sc ×8 at 0.0000 0.7013 0.3073; neighbours 17 Zn at 2.93–3.24 Å
Sc ×8 at 0.2023 0.6865 0.0000; neighbours 16 Zn at 2.86–3.25 Å
Sc ×8 at 0.1918 0.0000 0.8031; neighbours 16 Zn at 2.89–3.20 Å
Zn ×4 at 0.1880 0.5000 0.5000; neighbours 10 Zn at 2.50–2.90 Å, 2 Sc at 3.20 Å
Zn ×4 at 0.5000 0.0000 0.3088; neighbours 10 Zn at 2.49–2.99 Å, 2 Sc at 3.20 Å
Zn ×4 at 0.5000 0.6904 0.5000; neighbours 10 Zn at 2.50–2.89 Å, 2 Sc at 3.25 Å
Zn ×16 at 0.1221 0.7962 0.1556; neighbours 7 Zn at 2.55–2.75 Å, 3 Sc at 2.86–3.01 Å
Zn ×16 at 0.3034 0.8413 0.8840; neighbours 7 Zn at 2.59–2.73 Å, 3 Sc at 2.89–3.01 Å
Zn ×16 at 0.8406 0.6131 0.1984; neighbours 7 Zn at 2.59–2.73 Å, 3 Sc at 2.93–3.00 Å
Zn ×8 at 0.0000 0.9056 0.2409; neighbours 7 Zn at 2.42–2.73 Å, 3 Sc at 2.95–3.00 Å
Zn ×8 at 0.4071 0.7361 0.0000; neighbours 8 Zn at 2.55–2.69 Å, 3 Sc at 2.89–3.10 Å
Zn ×8 at 0.7238 0.5000 0.0904; neighbours 6 Zn at 2.52–2.75 Å, 3 Sc at 3.00–3.03 Å
Zn ×16 at 0.1614 0.8380 0.3347; neighbours 7 Zn at 2.59–2.73 Å, 3 Sc at 2.93–2.99 Å
Zn ×8 at 0.0000 0.6521 0.0939; neighbours 9 Zn at 2.49–2.81 Å, 3 Sc at 3.05–3.11 Å
Zn ×8 at 0.1561 0.9034 0.0000; neighbours 9 Zn at 2.50–2.81 Å, 3 Sc at 3.04–3.09 Å
Zn ×8 at 0.9057 0.5000 0.3466; neighbours 9 Zn at 2.50–2.83 Å, 3 Sc at 3.00–3.10 Å
Zn ×4 at 0.9021 0.5000 0.0000; neighbours 9 Zn at 2.69–2.99 Å, 2 Sc at 2.93 Å
Zn ×4 at 0.0000 0.0000 0.0883; neighbours 9 Zn at 2.46–2.89 Å, 2 Sc at 3.04 Å
Zn ×4 at 0.0000 0.4035 0.5000; neighbours 9 Zn at 2.63–2.90 Å, 2 Sc at 3.05 Å
Zn ×8 at 0.0000 0.9105 0.4142; neighbours 7 Zn at 2.39–2.67 Å, 1 Sc at 3.24 Å
Volume 109.5 Å³ per formula unit, formation energy -34 kcal/mol

CsTiS2
Space group R3m (No. 160), 12 atoms in the conventional cell
Cell: a = 3.685 Å, c = 23.636 Å
Cs ×3 at 0.0000 0.0000 0.1663; neighbours 6 S at 3.32–3.38 Å
Ti ×3 at 0.6667 0.3333 0.3310; neighbours 6 S at 2.52 Å
S ×3 at 0.3333 0.6667 0.0554; neighbours 3 Ti at 2.53 Å, 3 Cs at 3.38 Å
S ×3 at 0.3333 0.6667 0.2739; neighbours 3 Ti at 2.52 Å, 3 Cs at 3.32 Å
Volume 92.6 Å³ per formula unit, formation energy -137 kcal/mol

CH3O3S
Space group P2_1/c (No. 14), 64 atoms in the conventional cell
Cell: a = 8.078 Å, b = 8.844 Å, c = 10.255 Å, β = 111.01 °
H ×4 at 0.3448 0.5221 0.0500; neighbours 1 C at 1.09 Å
H ×4 at 0.2014 0.6694 0.9500; neighbours 1 C at 1.09 Å
H ×4 at 0.1407 0.5611 0.0737; neighbours 1 C at 1.09 Å
H ×4 at 0.7193 0.9959 0.0882; neighbours 1 C at 1.09 Å
H ×4 at 0.7886 0.8755 0.9756; neighbours 1 C at 1.09 Å
H ×4 at 0.9514 0.9660 0.1240; neighbours 1 C at 1.09 Å
C ×4 at 0.2495 0.6093 0.0488; neighbours 3 H at 1.09 Å, 1 S at 1.74 Å
C ×4 at 0.8192 0.9170 0.0813; neighbours 3 H at 1.09 Å, 1 S at 1.74 Å
S ×4 at 0.3545 0.7383 0.1814; neighbours 3 O at 1.42–1.64 Å, 1 C at 1.74 Å
S ×4 at 0.8211 0.7623 0.1872; neighbours 3 O at 1.42–1.64 Å, 1 C at 1.74 Å
O ×4 at 0.4980 0.8156 0.1223; neighbours 1 O at 1.46 Å, 1 S at 1.64 Å
O ×4 at 0.6193 0.6968 0.1124; neighbours 1 O at 1.46 Å, 1 S at 1.64 Å
O ×4 at 0.2457 0.8660 0.1782; neighbours 1 S at 1.42 Å
O ×4 at 0.4453 0.6620 0.3091; neighbours 1 S at 1.42 Å
O ×4 at 0.9209 0.6388 0.1651; neighbours 1 S at 1.42 Å
O ×4 at 0.8451 0.8098 0.3253; neighbours 1 S at 1.42 Å
Volume 85.5 Å³ per formula unit, formation energy -115 kcal/mol

CsAu3Ga2
Space group Pnma (No. 62), 24 atoms in the conventional cell
Cell: a = 13.381 Å, b = 5.587 Å, c = 7.072 Å
Cs ×4 at 0.5698 0.7500 0.0934; neighbours 12 Au at 3.48–4.67 Å, 4 Cs at 3.61–5.59 Å, 8 Ga at 3.94–3.98 Å
Ga ×8 at 0.1552 0.4991 0.9046; neighbours 6 Au at 2.57–2.71 Å, 2 Ga at 2.78–2.80 Å, 4 Cs at 3.94–3.98 Å
Au ×4 at 0.2816 0.7500 0.1206; neighbours 4 Ga at 2.59–2.68 Å, 3 Au at 2.94–3.00 Å, 4 Cs at 3.48–3.86 Å
Au ×4 at 0.2880 0.7500 0.7050; neighbours 4 Ga at 2.65–2.67 Å, 4 Au at 2.92–3.00 Å, 4 Cs at 3.60–4.67 Å
Au ×4 at 0.4943 0.7500 0.5712; neighbours 4 Ga at 2.57–2.71 Å, 3 Au at 2.92–2.97 Å, 4 Cs at 3.53–3.83 Å
Volume 132.2 Å³ per formula unit, formation energy -41 kcal/mol

Y3In
Space group P6_3/mmc (No. 194), 8 atoms in the conventional cell
Cell: a = 6.879 Å, c = 5.539 Å
Y ×6 at 0.3426 0.1713 0.7500; neighbours 8 Y at 3.34–3.54 Å, 4 In at 3.38–3.44 Å
In ×2 at 0.6667 0.3333 0.2500; neighbours 12 Y at 3.38–3.44 Å
Volume 113.5 Å³ per formula unit, formation energy -29 kcal/mol